Lowest-energy products of mixtures of solids, 0 K (calculated)

CdI2 + 2 Li ⟶ Cd + 2 LiI   -81 ± 2 kcal/mol
H2S + Tl2S: no products of lower energy found
Rh2S3 + Ag: no products of lower energy found
KF + 2 DyF3 ⟶ KDy2F7   -11 ± 1.7 kcal/mol
3 ZrI4 + 4 Lu ⟶ 3 Zr + 4 LuI3   -176 ± 9 kcal/mol
3 Tc2O7 + 14 Gd ⟶ 6 Tc + 7 Gd2O3   -2317 ± 18 kcal/mol
AgF + PuF4: no products of lower energy found
EuF2 + Pr: no products of lower energy found

---

AsF5 + 5 Tl -> As + 5 TlF   -85 ± 5 kcal/mol
5 Hg2I2 + 14 Ag -> 2 Ag2Hg5 + 10 AgI   -19 ± 15 kcal/mol